# Crystal structure (computed, ±0.7 kcal/mol per atom)

SrSeO4
Space group P2_1/c (No. 14), 24 atoms in the conventional cell
Cell: a = 6.830 Å, b = 7.307 Å, c = 8.600 Å, β = 127.03 °
Sr ×4 at 0.1780 0.6567 0.2789
Se ×4 at 0.6913 0.6649 0.3063
O ×4 at 0.4106 0.7155 0.1238
O ×4 at 0.6718 0.6098 0.4810
O ×4 at 0.8078 0.9956 0.7523
O ×4 at 0.8836 0.6623 0.8850
Volume 85.6 Å³ per formula unit, formation energy −275 kcal/mol

---

# Bond lengths by coordination number

| bond | neighbours | average length, median (Å) | average length, middle 80% (Å) | crystals | example |
| --- | --- | --- | --- | --- | --- |
| Sr–Se | 4 | 2.85 | 2.84–2.88 | 9 | SrCu3AlSe4 |
| Sr–Se | 6 | 3.10 | 3.03–3.11 | 6 | Sr4Se3S |
| Sr–Se | 8 | 3.22 | 3.12–3.31 | 18 | SrIn2Se4 |
| Sr–Se | 9 | 3.33 | 3.22–3.34 | 5 | Sr2SnSe5 |

---

# SrSeO3 polymorphs (±7 meV/atom)

1) Pnma, 74.9 Å³ per formula unit, energy above the lowest 0 meV/atom
   Sr: 9 O at 2.62–2.99 Å
   Se: 3 O at 1.69 Å
   O: 1 Se at 1.69 Å, 3 Sr at 2.62–2.66 Å
   O: 1 Se at 1.69 Å, 3 Sr at 2.63–2.99 Å
2) P2_1/m, 74.9 Å³ per formula unit, energy above the lowest 0 meV/atom
   Sr: 9 O at 2.60–2.99 Å
   Se: 3 O at 1.69 Å
   O: 1 Se at 1.69 Å, 3 Sr at 2.60–2.67 Å
   O: 1 Se at 1.69 Å, 3 Sr at 2.64–2.99 Å